# Crystal structures (calculated, from a machine-learned potential, ±0.05 eV/atom)

### Sr2CuSeO2
Space group P4/mmm (No. 123), 6 atoms in the conventional cell
Cell: a = 3.905 Å, c = 6.854 Å
Sr ×2 at 0.0000 0.0000 0.2423; neighbours 4 O at 2.56 Å, 4 Se at 3.28 Å
Cu ×1 at 0.5000 0.5000 0.0000; neighbours 4 O at 1.95 Å
Se ×1 at 0.5000 0.5000 0.5000; neighbours 8 Sr at 3.28 Å
O ×2 at 0.0000 0.5000 0.0000; neighbours 2 Cu at 1.95 Å, 4 Sr at 2.56 Å
Volume 104.5 Å³ per formula unit, formation energy −2.130 eV/atom

### CuIn3
Space group P6_3/mmc (No. 194), 8 atoms in the conventional cell
Cell: a = 6.808 Å, c = 4.355 Å
In ×6 at 0.3598 0.1799 0.7500; neighbours 4 Cu at 2.83–3.41 Å, 6 In at 3.04–3.13 Å
Cu ×2 at 0.6667 0.3333 0.2500; neighbours 12 In at 2.83–3.41 Å
Volume 87.4 Å³ per formula unit, formation energy 0.120 eV/atom

### Pb4Sb6S13
Space group P1 (No. 1), 46 atoms in the conventional cell
Cell: a = 3.950 Å, b = 16.308 Å, c = 17.411 Å, α = 87.82 °, β = 83.70 °, γ = 84.56 °
Sb ×1 at 0.7860 0.7527 0.4873; neighbours 4 S at 2.46–2.87 Å
Sb ×1 at 0.8221 0.9051 0.2938; neighbours 4 S at 2.46–2.83 Å
Sb ×1 at 0.7731 0.4276 0.9509; neighbours 3 S at 2.42–2.67 Å
Sb ×1 at 0.8779 0.3576 0.7101; neighbours 3 S at 2.44–2.58 Å
Sb ×1 at 0.1632 0.1530 0.6504; neighbours 4 S at 2.47–2.80 Å
Sb ×1 at 0.1312 0.8286 0.1076; neighbours 4 S at 2.45–2.84 Å
Sb ×1 at 0.0995 0.6737 0.3027; neighbours 4 S at 2.45–2.89 Å
Sb ×1 at 0.0397 0.2192 0.8850; neighbours 3 S at 2.50–2.58 Å
Sb ×1 at 0.2595 0.7969 0.6859; neighbours 3 S at 2.56–2.59 Å
Sb ×1 at 0.0754 0.2804 0.4722; neighbours 3 S at 2.46–2.67 Å
Sb ×1 at 0.8290 0.2940 0.1255; neighbours 3 S at 2.47–2.62 Å
Sb ×1 at 0.4652 0.0084 0.8140; neighbours 4 S at 2.50–2.74 Å
Pb ×1 at 0.6624 0.7738 0.9056; neighbours 7 S at 2.73–3.32 Å
Pb ×1 at 0.2711 0.9758 0.4984; neighbours 7 S at 2.82–3.22 Å
Pb ×1 at 0.6535 0.6040 0.0996; neighbours 8 S at 2.82–3.44 Å
Pb ×1 at 0.2895 0.1259 0.2868; neighbours 8 S at 2.80–3.43 Å
Pb ×1 at 0.6160 0.4536 0.3142; neighbours 8 S at 2.78–3.55 Å
Pb ×1 at 0.3194 0.5635 0.7883; neighbours 7 S at 2.77–3.26 Å
Pb ×1 at 0.4253 0.0751 0.0524; neighbours 7 S at 2.82–3.17 Å
Pb ×1 at 0.4638 0.4971 0.5484; neighbours 7 S at 2.79–3.24 Å
S ×1 at 0.1151 0.0110 0.7028; neighbours 2 Sb at 2.47–2.50 Å
S ×1 at 0.5185 0.1721 0.7784; neighbours 3 Sb at 2.58–2.80 Å
S ×1 at 0.6576 0.2577 0.3786; neighbours 2 Sb at 2.50–2.67 Å, 3 Pb at 3.26–3.43 Å
S ×1 at 0.2445 0.4568 0.0425; neighbours 2 Sb at 2.50–2.67 Å, 2 Pb at 3.26–3.29 Å
S ×1 at 0.1650 0.8704 0.8386; neighbours 1 Sb at 2.64 Å, 2 Pb at 2.73–2.78 Å
S ×1 at 0.5192 0.6040 0.3877; neighbours 2 Sb at 2.51–2.89 Å, 2 Pb at 2.78–3.24 Å
S ×1 at 0.6771 0.1139 0.5605; neighbours 2 Sb at 2.47–2.74 Å, 2 Pb at 3.17–3.22 Å
S ×1 at 0.2589 0.3153 0.2178; neighbours 2 Sb at 2.52–2.62 Å, 3 Pb at 3.27–3.55 Å
S ×1 at 0.7665 0.7116 0.7385; neighbours 2 Sb at 2.56 Å, 3 Pb at 3.09–3.26 Å
S ×1 at 0.3908 0.9748 0.2121; neighbours 2 Sb at 2.50–2.83 Å, 2 Pb at 2.80–3.17 Å
S ×1 at 0.3896 0.3949 0.8173; neighbours 1 Sb at 2.58 Å, 1 Pb at 2.77 Å
S ×1 at 0.5228 0.3329 0.6002; neighbours 1 Sb at 2.56 Å, 1 Pb at 2.79 Å
S ×1 at 0.3696 0.8410 0.3994; neighbours 2 Sb at 2.66–2.67 Å, 1 Pb at 2.82 Å
S ×1 at 0.4014 0.2383 0.9919; neighbours 1 Sb at 2.51 Å, 1 Pb at 2.82 Å
S ×1 at 0.5467 0.7382 0.1994; neighbours 2 Sb at 2.64–2.71 Å, 1 Pb at 2.82 Å
S ×1 at 0.0578 0.4286 0.4398; neighbours 1 Sb at 2.46 Å, 4 Pb at 2.93–3.00 Å
S ×1 at 0.5887 0.8907 0.0207; neighbours 2 Sb at 2.49–2.84 Å, 2 Pb at 2.79–3.07 Å
S ×1 at 0.3288 0.6910 0.5769; neighbours 3 Sb at 2.51–2.87 Å, 1 Pb at 3.21 Å
S ×1 at 0.1543 0.7071 0.0282; neighbours 1 Sb at 2.45 Å, 4 Pb at 2.83–3.14 Å
S ×1 at 0.7894 0.0271 0.3741; neighbours 1 Sb at 2.46 Å, 4 Pb at 2.93–3.08 Å
S ×1 at 0.7647 0.5694 0.9044; neighbours 1 Sb at 2.42 Å, 4 Pb at 2.81–3.44 Å
S ×1 at 0.0023 0.0703 0.9204; neighbours 2 Sb at 2.50–2.62 Å, 2 Pb at 2.99–3.05 Å
S ×1 at 0.9049 0.5022 0.6704; neighbours 1 Sb at 2.44 Å, 4 Pb at 2.89–3.04 Å
S ×1 at 0.1250 0.5513 0.2242; neighbours 1 Sb at 2.45 Å, 4 Pb at 2.94–3.06 Å
S ×1 at 0.7664 0.8718 0.5711; neighbours 1 Sb at 2.46 Å, 2 Pb at 2.84–2.89 Å
S ×1 at 0.8520 0.1448 0.1566; neighbours 1 Sb at 2.47 Å, 4 Pb at 2.91–3.02 Å
Volume 554.7 Å³ per formula unit, formation energy −0.371 eV/atom

### CdC60N12
Space group P1 (No. 1), 73 atoms in the conventional cell
Cell: a = 9.843 Å, b = 9.900 Å, c = 10.083 Å, α = 75.88 °, β = 86.87 °, γ = 87.73 °
C: neighbours 3 C at 1.39–1.45 Å
N: neighbours 1 N at 1.10 Å
Volume 951.0 Å³ per formula unit, formation energy 0.350 eV/atom

### MgGa3
Space group P6_3/mmc (No. 194), 8 atoms in the conventional cell
Cell: a = 5.854 Å, c = 4.904 Å
Mg ×2 at 0.3333 0.6667 0.2500; neighbours 12 Ga at 2.93–2.99 Å
Ga ×6 at 0.8362 0.6725 0.2500; neighbours 8 Ga at 2.88–2.98 Å, 4 Mg at 2.93–2.99 Å
Volume 72.8 Å³ per formula unit, formation energy −0.064 eV/atom

### SmGa6
Space group P1 (No. 1), 14 atoms in the conventional cell
Cell: a = 5.661 Å, b = 6.139 Å, c = 8.223 Å, α = 109.97 °, β = 95.22 °, γ = 90.09 °
Sm ×1 at 0.8215 0.5038 0.2060; neighbours 16 Ga at 3.05–3.57 Å, 2 Sm at 4.35 Å
Sm ×1 at 0.4980 0.8459 0.8616; neighbours 16 Ga at 3.08–3.52 Å, 2 Sm at 4.35 Å
Ga ×1 at 0.0116 0.1230 0.8382; neighbours 5 Ga at 2.54–2.85 Å, 3 Sm at 3.26–3.42 Å
Ga ×1 at 0.9803 0.5485 0.8729; neighbours 5 Ga at 2.47–2.97 Å, 3 Sm at 3.06–3.48 Å
Ga ×1 at 0.2369 0.8764 0.5013; neighbours 4 Ga at 2.51–2.74 Å, 2 Sm at 3.25–3.44 Å
Ga ×1 at 0.9913 0.9744 0.0913; neighbours 6 Ga at 2.52–2.81 Å, 4 Sm at 3.16–3.52 Å
Ga ×1 at 0.3125 0.6912 0.1577; neighbours 6 Ga at 2.58–2.88 Å, 3 Sm at 3.12–3.16 Å
Ga ×1 at 0.6830 0.9878 0.5694; neighbours 7 Ga at 2.56–3.02 Å, 2 Sm at 3.08–3.57 Å
Ga ×1 at 0.3315 0.2893 0.1930; neighbours 5 Ga at 2.58–2.84 Å, 3 Sm at 3.05–3.34 Å
Ga ×1 at 0.0597 0.2303 0.4493; neighbours 7 Ga at 2.54–3.02 Å, 1 Sm at 3.23 Å
Ga ×1 at 0.5281 0.4147 0.5341; neighbours 6 Ga at 2.72–2.86 Å, 2 Sm at 3.08–3.49 Å
Ga ×1 at 0.4553 0.3410 0.8511; neighbours 5 Ga at 2.82–2.97 Å, 3 Sm at 3.08–3.27 Å
Ga ×1 at 0.9519 0.6551 0.6088; neighbours 6 Ga at 2.47–2.85 Å, 3 Sm at 3.13–3.52 Å
Ga ×1 at 0.6384 0.0185 0.2654; neighbours 6 Ga at 2.52–2.79 Å, 3 Sm at 3.15–3.36 Å
Volume 133.7 Å³ per formula unit, formation energy −0.334 eV/atom

* * *

# Reaction energies between solids at 0 K

3 SrSe + Lu2Te3 ⟶ 3 SrTe + Lu2Se3   -13 ± 8 kcal/mol
Li2Te + SrBr2 ⟶ 2 LiBr + SrTe   -5 ± 4 kcal/mol
Rb2Te + BeSe ⟶ Rb2Se + BeTe   18 ± 3 kcal/mol
2 Ag3N + 3 CdBr2 ⟶ 6 AgBr + Cd3N2   -14 ± 13 kcal/mol
Sr3N2 + Al2Se3 ⟶ 3 SrSe + 2 AlN   -290 ± 8 kcal/mol
La2S3 + Nd2Te3 ⟶ La2Te3 + Nd2S3   -4 ± 7 kcal/mol
2 LiCl + Cs2O ⟶ Li2O + 2 CsCl   -79 ± 3 kcal/mol
YCl3 + LaI3 ⟶ YI3 + LaCl3   -4 ± 1.3 kcal/mol

* * *

3 SrSe + 2 GaCl3 ⟶ 3 SrCl2 + Ga2Se3
Formation energies (eV): SrSe -4.762; GaCl3 -5.411; SrCl2 -8.679; Ga2Se3 -3.712.
ΔE = 3×(-8.679) + 1×(-3.712) − 3×(-4.762) − 2×(-5.411) ≈ -4.64 ± 0.4 eV

2 LiBr + Cs2S ⟶ Li2S + 2 CsBr
Formation energies (eV): LiBr -3.573; Cs2S -3.743; Li2S -4.634; CsBr -4.146.
ΔE = 1×(-4.634) + 2×(-4.146) − 2×(-3.573) − 1×(-3.743) ≈ -2.04 ± 0.16 eV

* * *

2 SrSe + HfF4 → 2 SrF2 + HfSe2   -0.50 ± 0.3 eV
3 Rb2O + 2 LaCl3 → 6 RbCl + La2O3   -13.32 ± 0.3 eV